## Crystal structures (computed, from a machine-learned potential, ±0.05 eV/atom)

Li2ZnHg
Space group I-4m2 (No. 119), 8 atoms in the conventional cell
Cell: a = 4.482 Å, c = 6.306 Å
Li ×2 at 0.5000 0.5000 0.5000; neighbours 4 Zn at 2.74 Å, 4 Li at 2.74 Å, 6 Hg at 3.15–3.17 Å
Li ×2 at 0.0000 0.5000 0.2500; neighbours 4 Hg at 2.74 Å, 4 Li at 2.74 Å
Zn ×2 at 0.0000 0.5000 0.7500; neighbours 4 Li at 2.74 Å, 4 Hg at 2.74 Å
Hg ×2 at 0.0000 0.0000 0.5000; neighbours 10 Li at 2.74–3.17 Å, 4 Zn at 2.74 Å
Volume 63.3 Å³ per formula unit, formation energy -0.320 eV/atom
Same arrangement of atoms: Li2CaTl

---

LiZnHg2
Space group Fm-3m (No. 225), 16 atoms in the conventional cell
Cell: a = 6.527 Å
Li ×4 at 0.5000 0.0000 0.0000; neighbours 8 Hg at 2.83 Å
Zn ×4 at 0.0000 0.0000 0.0000; neighbours 8 Hg at 2.83 Å
Hg ×8 at 0.2500 0.7500 0.2500; neighbours 4 Zn at 2.83 Å, 4 Li at 2.83 Å, 6 Hg at 3.26 Å
Volume 69.5 Å³ per formula unit, formation energy -0.256 eV/atom
Same arrangement of atoms: MgPr2Al, Ce2AgSn, LiHo2Ru, Eu2PdAg